Lowest-energy products of mixtures of solids, 0 K (computed, machine-learned potential)

Cs2O + 3 MnO2 ⟶ Mn2O3 + Cs2MnO4   -59 ± 5 kcal/mol
Tm2Se3 + Rh: no products of lower energy found
WTe2 + SrTe: no products of lower energy found